# Polymorphs of NaCoF3 (computed, ±7 meV/atom)

a) Pnma, 57.8 Å³ per formula unit, energy above the lowest 0 meV/atom
   Na: 8 F at 2.26–2.75 Å
   Co: 6 F at 2.03 Å
   F: 2 Co at 2.03 Å, 3 Na at 2.28–2.75 Å
   F: 2 Co at 2.03 Å, 2 Na at 2.26–2.32 Å
b) Cmcm, 56.4 Å³ per formula unit, energy above the lowest 18 meV/atom
   Na: 8 F at 2.27–2.58 Å
   Co: 6 F at 2.01–2.05 Å
   F: 2 Co at 2.01 Å, 2 Na at 2.27 Å
   F: 2 Co at 2.05 Å, 3 Na at 2.42–2.58 Å